Bond lengths by coordination number (calculated)

| bond | neighbours | average length, median (Å) | average length, middle 80% (Å) | crystals | example |
| --- | --- | --- | --- | --- | --- |
| Ba–Se | 4 | 2.97 | 2.96–3.72 | 9 | TlBaCu3Se4 |
| Ba–Se | 7 | 3.33 | 3.29–3.41 | 11 | Ba2SnSe4 |
| Ba–Se | 8 | 3.38 | 3.33–3.44 | 62 | Ba2DyInSe5 |
| Ba–Se | 9 | 3.43 | 3.36–3.50 | 24 | BaFe2Se3 |
| Ba–Se | 12 | 3.57 | 3.51–3.72 | 9 | Ba4Nb3Se12 |


Ag(I)–S: neighbours 2; average length, median 2.42 Å; average length, middle 80% 2.38–2.46 Å; crystals 16; example Ag5Ba2LaS6. Ag(I)–S: neighbours 3; average length, median 2.58 Å; average length, middle 80% 2.53–2.61 Å; crystals 13; example Ag2S. Ag(I)–S: neighbours 4; average length, median 2.57 Å; average length, middle 80% 2.53–2.70 Å; crystals 17; example Ag5Ba2YS6.


bond: Be–O, Be–O, Be–O, Be–O
neighbours: 3, 4, 5, 6
average length, median (Å): 1.55, 1.63, 1.68, 1.78
average length, middle 80% (Å): 1.53–1.59, 1.61–1.65, 1.68–1.69, 1.74–1.81
crystals: 34, 320, 7, 21
example: BeTa2O6, Be2Nd2SiO7, BeInO3, BeAuO3